Crystal structures (computed, ±5 kJ/mol per atom)

CsTmW2O8
Space group C2/c (No. 15), 48 atoms in the conventional cell
Cell: a = 10.678 Å, b = 10.451 Å, c = 7.534 Å, β = 130.24 °
Cs ×4 at 0.5000 0.6952 0.7500; neighbours 14 O at 2.90–3.91 Å
Tm ×4 at 0.5000 0.2724 0.7500; neighbours 8 O at 2.27–2.75 Å
W ×8 at 0.3064 0.0035 0.7728; neighbours 6 O at 1.78–2.26 Å
O ×8 at 0.3151 0.9319 0.5669; neighbours 2 W at 1.78–2.26 Å, 2 Cs at 2.90 Å
O ×8 at 0.7788 0.1572 0.8741; neighbours 1 W at 1.83 Å, 2 Tm at 2.34–2.75 Å, 2 Cs at 3.08–3.91 Å
O ×8 at 0.5212 0.1088 0.9654; neighbours 2 W at 1.99–2.07 Å, 1 Tm at 2.27 Å, 1 Cs at 3.08 Å
O ×8 at 0.1337 0.9184 0.7031; neighbours 1 W at 1.79 Å, 1 Tm at 2.27 Å, 2 Cs at 2.97–3.34 Å
Volume 160.4 Å³ per formula unit, formation energy -3144 kJ/mol

KAl2P2O11
Space group P2_1/c (No. 14), 64 atoms in the conventional cell
Cell: a = 9.322 Å, b = 9.917 Å, c = 11.296 Å, β = 126.80 °
K ×4 at 0.1375 0.2875 0.0290; neighbours 10 O at 2.64–3.44 Å
Al ×4 at 0.8283 0.2659 0.6270; neighbours 5 O at 1.76–2.20 Å
Al ×4 at 0.5120 0.5360 0.3741; neighbours 6 O at 1.80–2.02 Å
P ×4 at 0.8473 0.5479 0.7045; neighbours 4 O at 1.51–1.54 Å
P ×4 at 0.6553 0.3054 0.2892; neighbours 4 O at 1.51–1.54 Å
O ×4 at 0.5078 0.2000 0.2062; neighbours 1 P at 1.52 Å, 1 Al at 1.82 Å, 1 K at 2.90 Å
O ×4 at 0.2795 0.4687 0.2521; neighbours 1 P at 1.54 Å, 1 Al at 1.86 Å, 1 K at 2.71 Å
O ×4 at 0.3750 0.1549 0.3784; neighbours 1 O at 1.20 Å, 1 K at 3.43 Å
O ×4 at 0.7604 0.1855 0.7249; neighbours 1 P at 1.53 Å, 1 Al at 1.76 Å, 1 K at 3.27 Å
O ×4 at 0.5831 0.3873 0.5191; neighbours 3 Al at 2.00–2.20 Å
O ×4 at 0.7868 0.2619 0.4523; neighbours 1 P at 1.54 Å, 1 Al at 1.77 Å, 1 K at 2.88 Å
O ×4 at 0.0203 0.1578 0.6996; neighbours 1 P at 1.51 Å, 1 Al at 1.81 Å, 2 K at 2.78–3.44 Å
O ×4 at 0.6590 0.5809 0.0570; neighbours 1 O at 1.20 Å, 1 K at 2.91 Å
O ×4 at 0.5790 0.4433 0.2777; neighbours 1 P at 1.51 Å, 1 Al at 1.80 Å
O ×4 at 0.7412 0.5857 0.5408; neighbours 1 P at 1.53 Å, 1 Al at 1.88 Å, 1 K at 2.64 Å
O ×4 at 0.9452 0.4135 0.7306; neighbours 1 P at 1.54 Å, 1 Al at 1.78 Å, 1 K at 2.98 Å
Volume 209.0 Å³ per formula unit, formation energy -3748 kJ/mol

La4Mo7O27
Space group Pca2_1 (No. 29), 152 atoms in the conventional cell
Cell: a = 14.100 Å, b = 7.258 Å, c = 22.916 Å
La ×4 at 0.8363 0.5184 0.8880; neighbours 9 O at 2.41–2.78 Å
La ×4 at 0.4042 0.4973 0.1512; neighbours 9 O at 2.43–2.91 Å
La ×4 at 0.7000 0.0068 0.8955; neighbours 10 O at 2.37–3.38 Å
La ×4 at 0.5360 0.9853 0.1532; neighbours 9 O at 2.39–3.03 Å
Mo ×4 at 0.8679 0.4854 0.7101; neighbours 4 O at 1.75–1.80 Å
Mo ×4 at 0.8069 0.0112 0.2096; neighbours 4 O at 1.74–1.79 Å
Mo ×4 at 0.0751 0.8288 0.4987; neighbours 4 O at 1.72–1.81 Å
Mo ×4 at 0.9807 0.2947 0.5132; neighbours 5 O at 1.74–2.08 Å
Mo ×4 at 0.4310 0.0034 0.8281; neighbours 4 O at 1.74–1.81 Å
Mo ×4 at 0.1888 0.3108 0.0348; neighbours 4 O at 1.73–1.82 Å
Mo ×4 at 0.6113 0.4903 0.8335; neighbours 4 O at 1.74–1.80 Å
O ×4 at 0.5032 0.2607 0.0905; neighbours 1 Mo at 1.80 Å, 2 La at 2.51–2.61 Å
O ×4 at 0.5685 0.6491 0.1657; neighbours 1 Mo at 1.80 Å, 2 La at 2.50–2.59 Å
O ×4 at 0.7041 0.0222 0.1676; neighbours 1 Mo at 1.74 Å, 1 La at 2.41 Å
O ×4 at 0.4035 0.8319 0.4697; neighbours 1 Mo at 1.74 Å, 1 La at 2.53 Å
O ×4 at 0.3476 0.4396 0.7817; neighbours 1 Mo at 1.75 Å, 1 La at 2.46 Å
O ×4 at 0.5467 0.0273 0.8541; neighbours 1 Mo at 1.75 Å, 1 La at 2.37 Å
O ×4 at 0.8918 0.2221 0.8387; neighbours 1 Mo at 1.74 Å, 2 La at 2.55–3.38 Å
O ×4 at 0.7626 0.7418 0.4653; neighbours 1 Mo at 1.77 Å, 2 La at 2.56–2.78 Å
O ×4 at 0.0742 0.0728 0.5074; neighbours 2 Mo at 1.78–2.08 Å
O ×4 at 0.3697 0.1209 0.5643; neighbours 1 Mo at 1.74 Å, 1 La at 2.55 Å
O ×4 at 0.3918 0.8196 0.1871; neighbours 1 Mo at 1.79 Å, 2 La at 2.49 Å
O ×4 at 0.4425 0.7079 0.7057; neighbours 1 Mo at 1.76 Å, 2 La at 2.55–2.91 Å
O ×4 at 0.8879 0.4877 0.5286; neighbours 2 Mo at 1.82–1.95 Å
O ×4 at 0.6783 0.2322 0.4563; neighbours 1 Mo at 1.81 Å, 2 La at 2.61–2.75 Å
O ×4 at 0.2213 0.9803 0.7839; neighbours 1 Mo at 1.75 Å, 1 La at 2.58 Å
O ×4 at 0.8290 0.6948 0.3535; neighbours 1 Mo at 1.77 Å, 2 La at 2.49–2.77 Å
O ×4 at 0.2584 0.5665 0.6784; neighbours 1 Mo at 1.75 Å, 1 La at 2.43 Å
O ×4 at 0.2840 0.3676 0.0790; neighbours 1 Mo at 1.73 Å, 1 La at 2.55 Å
O ×4 at 0.5700 0.2671 0.5705; neighbours 1 Mo at 1.79 Å, 2 La at 2.54–3.03 Å
O ×4 at 0.0040 0.5419 0.8694; neighbours 1 Mo at 1.74 Å, 1 La at 2.41 Å
O ×4 at 0.0667 0.4306 0.4800; neighbours 1 Mo at 1.74 Å, 1 La at 2.54 Å
O ×4 at 0.9735 0.7784 0.4604; neighbours 1 Mo at 1.72 Å, 1 La at 3.31 Å
O ×4 at 0.5920 0.4794 0.7586; neighbours 1 Mo at 1.74 Å, 1 La at 2.47 Å
O ×4 at 0.6277 0.8120 0.6904; neighbours 1 Mo at 1.77 Å, 2 La at 2.46–2.87 Å
O ×4 at 0.3029 0.6735 0.3597; neighbours 1 Mo at 1.80 Å, 2 La at 2.46–2.49 Å
O ×4 at 0.8534 0.8546 0.8720; neighbours 1 Mo at 1.81 Å, 2 La at 2.48 Å
O ×4 at 0.5667 0.9339 0.2545; neighbours 1 Mo at 1.75 Å, 1 La at 2.39 Å
Volume 586.3 Å³ per formula unit, formation energy -9402 kJ/mol

LaRe2Ag
Space group R3m (No. 160), 12 atoms in the conventional cell
Cell: a = 4.339 Å, c = 16.304 Å
La ×3 at 0.0000 0.0000 0.5038; neighbours 4 Ag at 3.19–3.47 Å, 10 Re at 3.29–4.02 Å, 6 La at 4.34 Å
Re ×3 at 0.6667 0.3333 0.6353; neighbours 3 Re at 2.51 Å, 3 Ag at 2.83 Å, 4 La at 3.29 Å
Re ×3 at 0.3333 0.6667 0.6443; neighbours 3 Re at 2.51 Å, 3 Ag at 2.77 Å, 6 La at 3.39–4.02 Å
Ag ×3 at 0.3333 0.6667 0.3831; neighbours 6 Re at 2.77–2.83 Å, 4 La at 3.19–3.47 Å
Volume 88.6 Å³ per formula unit, formation energy 144 kJ/mol